# Relaxed crystal structures (computed, ±0.03 eV/atom)

### Xe2AsSO3F9
Space group P2_1/c (No. 14), 64 atoms in the conventional cell
Cell: a = 10.598 Å, b = 8.481 Å, c = 15.891 Å, β = 131.36 °
As ×4 at 0.6547 0.8200 0.4443; neighbours 6 F at 1.72–1.74 Å
S ×4 at 0.1565 0.0927 0.7388; neighbours 3 O at 1.41–1.47 Å, 1 F at 1.53 Å
Xe ×4 at 0.1027 0.5854 0.7115; neighbours 1 F at 1.92 Å, 1 O at 2.25 Å
Xe ×4 at 0.5623 0.1754 0.9023; neighbours 1 F at 1.92 Å, 1 O at 2.24 Å
O ×4 at 0.2155 0.5508 0.2987; neighbours 1 S at 1.41 Å
O ×4 at 0.2833 0.2097 0.7695; neighbours 1 S at 1.47 Å, 1 Xe at 2.24 Å
O ×4 at 0.0257 0.3236 0.2289; neighbours 1 S at 1.47 Å, 1 Xe at 2.25 Å
F ×4 at 0.9314 0.5556 0.8829; neighbours 1 S at 1.53 Å
F ×4 at 0.8030 0.3416 0.5155; neighbours 1 Xe at 1.92 Å
F ×4 at 0.5218 0.3903 0.0832; neighbours 1 As at 1.72 Å
F ×4 at 0.8322 0.7483 0.4742; neighbours 1 As at 1.72 Å
F ×4 at 0.6651 0.6662 0.5210; neighbours 1 As at 1.74 Å
F ×4 at 0.6438 0.9720 0.3679; neighbours 1 As at 1.72 Å
F ×4 at 0.2217 0.0669 0.4354; neighbours 1 As at 1.73 Å
F ×4 at 0.5301 0.7047 0.3255; neighbours 1 As at 1.72 Å
F ×4 at 0.7825 0.4767 0.3388; neighbours 1 Xe at 1.92 Å
Volume 268.0 Å³ per formula unit, formation energy -1.401 eV/atom

### Sm2Br2F
Space group P1 (No. 1), 5 atoms in the conventional cell
Cell: a = 4.048 Å, b = 4.048 Å, c = 17.284 Å, α = 84.09 °, β = 83.75 °, γ = 90.00 °
Sm ×1 at 0.7390 0.8369 0.9161; neighbours 2 F at 2.48 Å, 4 Br at 3.14 Å
Sm ×1 at 0.1610 0.2631 0.0839; neighbours 2 F at 2.48 Å, 4 Br at 3.14 Å
Br ×1 at 0.6259 0.7298 0.1595; neighbours 4 Sm at 3.14 Å
Br ×1 at 0.2741 0.3702 0.8405; neighbours 4 Sm at 3.14 Å
F ×1 at 0.7000 0.3000 0.0000; neighbours 4 Sm at 2.48 Å
Volume 280.0 Å³ per formula unit, formation energy -2.476 eV/atom